Crystal structures of Mn3O2F4 (computed, ±6 kJ/mol)

1) P1, 103.7 Å³ per formula unit, energy above the lowest 34.8 kJ/mol
   Mn: 2 O at 1.83–2.12 Å, 4 F at 1.96–2.40 Å
   O: 3 Mn at 1.83–2.12 Å
   F: 3 Mn at 1.96–2.40 Å

2) P4_2/mnm, 105.3 Å³ per formula unit, energy above the lowest 0.0 kJ/mol
   Mn: 4 F at 1.96–2.15 Å, 2 O at 1.85–2.15 Å, 0 to 1 Mn at 2.76 Å
   O: 3 Mn at 1.85–2.15 Å
   F: 3 Mn at 1.96–2.15 Å

3) P-1, 103.0 Å³ per formula unit, energy above the lowest 24.5 kJ/mol
   Mn: 2 O at 1.84–2.09 Å, 4 F at 1.91–2.28 Å
   O: 3 Mn at 1.84–2.09 Å
   F: 3 Mn at 1.91–2.28 Å


Crystal structures of MgMn4O4F4 (±2 kcal/mol)

A) P1, 158.0 Å³ per formula unit, energy above the lowest 0.8 kcal/mol
   Mg: 3 O at 1.96–2.18 Å, 3 F at 1.96–2.03 Å
   Mn: 2 to 4 O at 1.81–2.25 Å, 2 to 3 F at 1.92–2.48 Å
   O: 2 to 4 Mn at 1.81–2.25 Å, 0 to 1 Mg at 1.96–2.18 Å
   F: 0 to 1 Mg at 1.96–2.03 Å, 2 to 3 Mn at 1.92–2.48 Å

B) P1, 153.6 Å³ per formula unit, energy above the lowest 20.2 kcal/mol
   Mg: 3 O at 1.95–2.18 Å, 3 F at 2.00–2.05 Å
   Mn: 2 to 3 O at 1.80–2.17 Å, 2 to 4 F at 2.00–2.54 Å
   O: 2 to 3 Mn at 1.80–2.17 Å, 0 to 1 Mg at 1.95–2.18 Å
   F: 2 to 4 Mn at 2.00–2.54 Å, 0 to 1 Mg at 2.00–2.05 Å

C) P1, 153.2 Å³ per formula unit, energy above the lowest 18.4 kcal/mol
   Mg: 3 F at 1.97–2.02 Å, 3 O at 1.98–2.15 Å
   Mn: 3 O at 1.82–2.20 Å, 2 to 3 F at 1.97–2.39 Å
   O: 3 Mn at 1.82–2.20 Å, 0 to 1 Mg at 1.98–2.15 Å
   F: 0 to 1 Mg at 1.97–2.02 Å, 2 to 3 Mn at 1.97–2.39 Å

D) P1, 161.5 Å³ per formula unit, energy above the lowest 32.1 kcal/mol
   Mg: 2 F at 1.95–2.01 Å, 3 O at 1.99–2.05 Å
   Mn: 2 to 3 O at 1.82–2.18 Å, 2 to 4 F at 1.94–2.46 Å
   O: 2 to 3 Mn at 1.82–2.18 Å, 0 to 1 Mg at 1.99–2.05 Å
   F: 0 to 1 Mg at 1.95–2.01 Å, 3 Mn at 1.94–2.46 Å

E) P1, 161.0 Å³ per formula unit, energy above the lowest 0.0 kcal/mol
   Mg: 4 F at 1.99–2.06 Å, 2 O at 2.03 Å
   Mn: 1 to 3 F at 1.94–2.26 Å, 3 to 4 O at 1.86–2.23 Å
   O: 3 to 4 Mn at 1.86–2.23 Å, 0 to 1 Mg at 2.03 Å
   F: 1 Mg at 1.99–2.06 Å, 2 Mn at 1.94–2.26 Å


Relaxed crystal structure (±3 kJ/mol per atom)

### Mn12O7F17
Space group P1 (No. 1), 36 atoms in the conventional cell
Cell: a = 4.715 Å, b = 5.644 Å, c = 15.531 Å, α = 88.53 °, β = 89.89 °, γ = 85.16 °
Mn ×1 at 0.9888 0.8215 0.4170; neighbours 1 O at 2.03 Å, 5 F at 2.08–2.17 Å
Mn ×1 at 0.9744 0.1685 0.2454; neighbours 2 O at 2.03–2.09 Å, 4 F at 2.11–2.24 Å
Mn ×1 at 0.0181 0.8382 0.0845; neighbours 2 O at 1.89 Å, 4 F at 1.97–2.17 Å
Mn ×1 at 0.9848 0.8588 0.7461; neighbours 2 O at 1.86–1.94 Å, 4 F at 1.98–2.09 Å
Mn ×1 at 0.9789 0.1920 0.5808; neighbours 1 O at 2.00 Å, 5 F at 2.08–2.20 Å
Mn ×1 at 0.9959 0.1772 0.9039; neighbours 5 F at 2.03–2.22 Å, 1 O at 2.09 Å
Mn ×1 at 0.4728 0.6539 0.5964; neighbours 2 O at 1.82–1.88 Å, 4 F at 1.93–2.30 Å
Mn ×1 at 0.4943 0.6810 0.9271; neighbours 5 F at 2.01–2.25 Å, 1 O at 2.10 Å
Mn ×1 at 0.5110 0.6391 0.2581; neighbours 2 O at 1.83–1.85 Å, 4 F at 1.95–2.24 Å, 1 Mn at 2.78 Å
Mn ×1 at 0.5086 0.3285 0.0834; neighbours 2 O at 1.89 Å, 4 F at 1.92–2.30 Å
Mn ×1 at 0.4819 0.3568 0.4066; neighbours 2 O at 1.83–1.85 Å, 4 F at 1.94–2.33 Å, 1 Mn at 2.78 Å
Mn ×1 at 0.5057 0.3569 0.7468; neighbours 3 O at 1.85–1.96 Å, 3 F at 1.95–2.25 Å
O ×1 at 0.7872 0.0974 0.1277; neighbours 3 Mn at 1.89–2.09 Å
O ×1 at 0.7636 0.1106 0.7938; neighbours 3 Mn at 1.86–2.09 Å
O ×1 at 0.7297 0.4046 0.3165; neighbours 3 Mn at 1.83–2.03 Å
O ×1 at 0.6917 0.4040 0.6438; neighbours 3 Mn at 1.82–2.00 Å
O ×1 at 0.2779 0.5972 0.0406; neighbours 3 Mn at 1.89–2.10 Å
O ×1 at 0.2736 0.6039 0.3521; neighbours 3 Mn at 1.83–2.03 Å
O ×1 at 0.2557 0.6208 0.6974; neighbours 3 Mn at 1.88–1.96 Å
F ×1 at 0.7520 0.8976 0.3051; neighbours 3 Mn at 2.07–2.12 Å
F ×1 at 0.7649 0.8947 0.6376; neighbours 3 Mn at 1.98–2.20 Å
F ×1 at 0.8150 0.8760 0.9738; neighbours 3 Mn at 1.97–2.22 Å
F ×1 at 0.7386 0.1261 0.4682; neighbours 3 Mn at 1.94–2.17 Å
F ×1 at 0.7524 0.6021 0.1541; neighbours 3 Mn at 1.98–2.30 Å
F ×1 at 0.7022 0.6259 0.4900; neighbours 3 Mn at 1.98–2.33 Å
F ×1 at 0.7601 0.6162 0.8144; neighbours 3 Mn at 2.07–2.25 Å
F ×1 at 0.7397 0.3831 0.9821; neighbours 3 Mn at 1.94–2.12 Å
F ×1 at 0.3090 0.3478 0.1915; neighbours 3 Mn at 1.92–2.24 Å
F ×1 at 0.2517 0.3963 0.5118; neighbours 3 Mn at 1.97–2.30 Å
F ×1 at 0.3110 0.3851 0.8575; neighbours 3 Mn at 1.95–2.25 Å
F ×1 at 0.2410 0.8570 0.1943; neighbours 3 Mn at 1.95–2.24 Å
F ×1 at 0.2221 0.8841 0.5331; neighbours 3 Mn at 1.93–2.17 Å
F ×1 at 0.2191 0.1042 0.3620; neighbours 3 Mn at 2.10–2.16 Å
F ×1 at 0.2665 0.0909 0.0176; neighbours 3 Mn at 2.12–2.20 Å
F ×1 at 0.2326 0.8874 0.8489; neighbours 3 Mn at 2.00–2.10 Å
F ×1 at 0.2277 0.1145 0.6901; neighbours 3 Mn at 2.08–2.18 Å
Volume 411.7 Å³ per formula unit, formation energy -8969 kJ/mol